## Relaxed crystal structures (computed, from a machine-learned potential, ±0.7 kcal/mol per atom)

Cs4Pb4Ge5S16
Space group Cmce (No. 64), 232 atoms in the conventional cell
Cell: a = 38.137 Å, b = 9.009 Å, c = 19.232 Å
Cs ×16 at 0.3080 0.2133 0.9452
Cs ×16 at 0.3979 0.2823 0.7920
Ge ×16 at 0.3133 0.2173 0.1535
Ge ×8 at 0.0000 0.6487 0.8689
Ge ×16 at 0.3840 0.3010 0.0855
Pb ×8 at 0.5000 0.2674 0.6729
Pb ×8 at 0.2500 0.0370 0.2500
Pb ×8 at 0.4424 0.0000 0.0000
Pb ×8 at 0.4488 0.5000 0.0000
S ×8 at 0.0000 0.7056 0.9831
S ×16 at 0.3977 0.2853 0.9752
S ×16 at 0.3630 0.9144 0.8704
S ×16 at 0.2682 0.1153 0.1051
S ×16 at 0.3334 0.4256 0.1018
S ×16 at 0.4283 0.3955 0.1397
S ×16 at 0.1959 0.2499 0.2360
S ×16 at 0.0459 0.0028 0.6502
S ×8 at 0.5000 0.3541 0.8092
Volume 826.0 Å³ per formula unit, formation energy -533 kcal/mol

---

CsTaGeS5
Space group P1 (No. 1), 16 atoms in the conventional cell
Cell: a = 7.002 Å, b = 7.110 Å, c = 9.125 Å, α = 69.43 °, β = 77.42 °, γ = 74.85 °
Cs ×1 at 0.5936 0.3588 0.3205
Cs ×1 at 0.4017 0.6411 0.6764
Ta ×1 at 0.2730 0.0175 0.0047
Ta ×1 at 0.7878 0.9802 0.9962
Ge ×1 at 0.9720 0.7064 0.3760
Ge ×1 at 0.0174 0.2943 0.6253
S ×1 at 0.0725 0.7407 0.0038
S ×1 at 0.4295 0.2409 0.0306
S ×1 at 0.6843 0.8585 0.2900
S ×1 at 0.2025 0.8899 0.2978
S ×1 at 0.0738 0.3876 0.3586
S ×1 at 0.9175 0.6140 0.6423
S ×1 at 0.7822 0.1156 0.7061
S ×1 at 0.3065 0.1389 0.7060
S ×1 at 0.5587 0.7716 0.9706
S ×1 at 0.9270 0.2439 0.9952
Volume 203.3 Å³ per formula unit, formation energy -188 kcal/mol

---

## Relaxed crystal structures (±5 kJ/mol per atom)

Cs2ZnGe3Se8
Space group P2_12_12_1 (No. 19), 56 atoms in the conventional cell
Cell: a = 7.544 Å, b = 12.441 Å, c = 17.570 Å
Cs ×4 at 0.7515 0.1222 0.0527; neighbours 9 Se at 3.58–3.83 Å
Cs ×4 at 0.2562 0.3147 0.3489; neighbours 11 Se at 3.55–4.43 Å
Zn ×4 at 0.9884 0.9996 0.3479; neighbours 4 Se at 2.45–2.48 Å
Ge ×4 at 0.7644 0.5521 0.3213; neighbours 4 Se at 2.30–2.40 Å
Ge ×4 at 0.7383 0.4379 0.4830; neighbours 4 Se at 2.30–2.39 Å
Ge ×4 at 0.5100 0.4800 0.1529; neighbours 4 Se at 2.31–2.41 Å
Se ×4 at 0.9834 0.1177 0.2351; neighbours 1 Ge at 2.30 Å, 1 Zn at 2.47 Å, 3 Cs at 3.65–4.43 Å
Se ×4 at 0.9793 0.1189 0.4607; neighbours 1 Ge at 2.30 Å, 1 Zn at 2.48 Å, 3 Cs at 3.76–3.84 Å
Se ×4 at 0.7610 0.3740 0.1559; neighbours 1 Ge at 2.31 Å, 1 Zn at 2.45 Å, 1 Cs at 3.62 Å
Se ×4 at 0.7610 0.1290 0.8493; neighbours 1 Ge at 2.32 Å, 1 Zn at 2.47 Å, 2 Cs at 3.55–3.58 Å
Se ×4 at 0.7655 0.3666 0.3575; neighbours 2 Ge at 2.39 Å, 2 Cs at 3.76–3.90 Å
Se ×4 at 0.7406 0.6229 0.4479; neighbours 2 Ge at 2.38 Å, 3 Cs at 3.67–3.83 Å
Se ×4 at 0.5062 0.0978 0.2386; neighbours 2 Ge at 2.37–2.41 Å, 3 Cs at 3.77–4.24 Å
Se ×4 at 0.5048 0.1047 0.4520; neighbours 2 Ge at 2.37–2.41 Å, 3 Cs at 3.69–4.10 Å
Volume 412.3 Å³ per formula unit, formation energy -1065 kJ/mol

Cs3GeTe3
Space group C2/c (No. 15), 56 atoms in the conventional cell
Cell: a = 16.959 Å, b = 14.157 Å, c = 10.077 Å, β = 97.01 °
Cs ×4 at 0.0000 0.3969 0.7500; neighbours 6 Te at 3.68–3.92 Å, 9 Cs at 4.11–5.82 Å, 2 Ge at 4.41 Å
Cs ×8 at 0.7164 0.4757 0.6931; neighbours 6 Te at 3.66–4.09 Å, 8 Cs at 4.08–5.49 Å, 2 Ge at 4.30 Å
Cs ×4 at 0.0000 0.0833 0.7500; neighbours 6 Te at 3.76–3.85 Å, 11 Cs at 4.08–5.93 Å
Cs ×8 at 0.9088 0.3089 0.3732; neighbours 7 Te at 3.76–4.13 Å, 8 Cs at 4.11–5.93 Å, 1 Ge at 4.33 Å
Ge ×8 at 0.8177 0.2580 0.9594; neighbours 1 Ge at 2.54 Å, 3 Te at 2.57–2.60 Å, 4 Cs at 4.30–4.41 Å
Te ×8 at 0.8108 0.2355 0.7021; neighbours 1 Ge at 2.60 Å, 6 Cs at 3.76–4.02 Å
Te ×8 at 0.8761 0.5757 0.5231; neighbours 1 Ge at 2.60 Å, 7 Cs at 3.66–4.13 Å
Te ×8 at 0.9148 0.1347 0.0737; neighbours 1 Ge at 2.57 Å, 6 Cs at 3.76–3.97 Å
Volume 300.2 Å³ per formula unit, formation energy -674 kJ/mol

Cs6ZnGe8
Space group Fmm2 (No. 42), 180 atoms in the conventional cell
Cell: a = 21.827 Å, b = 23.260 Å, c = 12.331 Å
Cs ×8 at 0.0000 0.6685 0.2757; neighbours 8 Ge at 3.73–3.90 Å, 12 Cs at 3.89–5.90 Å
Cs ×16 at 0.8551 0.8182 0.5226; neighbours 8 Ge at 3.59–4.50 Å, 11 Cs at 4.08–6.04 Å
Cs ×16 at 0.6917 0.6705 0.2033; neighbours 8 Ge at 3.69–4.16 Å, 10 Cs at 3.97–5.93 Å
Cs ×8 at 0.5000 0.8157 0.5898; neighbours 8 Ge at 3.59–4.44 Å, 10 Cs at 3.89–6.08 Å
Cs ×8 at 0.6467 0.0000 0.0303; neighbours 8 Ge at 3.61–3.88 Å, 3 Zn at 3.66–4.46 Å, 11 Cs at 4.15–5.90 Å
Cs ×4 at 0.0000 0.0000 0.0898; neighbours 8 Ge at 3.63–3.82 Å, 3 Zn at 3.65–4.44 Å, 11 Cs at 4.06–5.93 Å
Cs ×4 at 0.0000 0.0000 0.7604; neighbours 10 Ge at 3.80–4.10 Å, 11 Cs at 3.92–6.04 Å, 2 Zn at 3.94 Å
Cs ×8 at 0.8118 0.0000 0.1971; neighbours 10 Ge at 3.85–4.10 Å, 2 Zn at 3.90–3.92 Å, 11 Cs at 3.97–6.08 Å
Zn ×8 at 0.6665 0.5000 0.8832; neighbours 6 Ge at 2.63–2.67 Å, 6 Cs at 3.90–4.46 Å
Zn ×4 at 0.0000 0.5000 0.8861; neighbours 6 Ge at 2.65 Å, 3 Cs at 3.65 Å
Ge ×16 at 0.7305 0.9073 0.4339; neighbours 3 Ge at 2.54–2.64 Å, 1 Zn at 2.65 Å, 6 Cs at 3.59–4.04 Å
Ge ×16 at 0.6571 0.5933 0.7637; neighbours 3 Ge at 2.53–2.64 Å, 1 Zn at 2.63 Å, 6 Cs at 3.61–4.10 Å
Ge ×16 at 0.8886 0.9064 0.9614; neighbours 3 Ge at 2.54–2.63 Å, 1 Zn at 2.67 Å, 6 Cs at 3.59–4.10 Å
Ge ×16 at 0.6672 0.6805 0.8850; neighbours 3 Ge at 2.53 Å, 8 Cs at 3.66–4.50 Å
Ge ×8 at 0.5000 0.6798 0.3829; neighbours 3 Ge at 2.53 Å, 5 Cs at 3.60–4.06 Å
Ge ×16 at 0.9395 0.5928 0.8219; neighbours 3 Ge at 2.53–2.65 Å, 1 Zn at 2.65 Å, 6 Cs at 3.69–3.85 Å
Ge ×8 at 0.5000 0.5938 0.5084; neighbours 3 Ge at 2.53–2.65 Å, 1 Zn at 2.65 Å, 6 Cs at 3.73–3.88 Å
Volume 521.7 Å³ per formula unit, formation energy -357 kJ/mol

CsH3
Space group Cmcm (No. 63), 16 atoms in the conventional cell
Cell: a = 4.487 Å, b = 7.997 Å, c = 7.634 Å
Cs ×4 at 0.5000 0.5000 0.0000; neighbours 18 H at 3.00–3.91 Å
H ×4 at 0.5000 0.9267 0.7500; neighbours 6 Cs at 3.00–3.91 Å
H ×4 at 0.5000 0.8316 0.7500; neighbours 6 Cs at 3.24–3.27 Å
H ×4 at 0.5000 0.8266 0.2500; neighbours 6 Cs at 3.24–3.26 Å
Volume 68.5 Å³ per formula unit, formation energy -37 kJ/mol